## Crystal structures (computed, ±0.03 eV/atom)

Ba4MgCo4O10
Space group P1 (No. 1), 19 atoms in the conventional cell
Cell: a = 6.098 Å, b = 6.124 Å, c = 8.858 Å, α = 105.75 °, β = 102.91 °, γ = 104.39 °
Ba ×1 at 0.1260 0.5905 0.2103
Ba ×1 at 0.8426 0.4487 0.7696
Ba ×1 at 0.6144 0.0987 0.2404
Ba ×1 at 0.4585 0.8258 0.7839
Mg ×1 at 0.1252 0.1282 0.7322
Co ×1 at 0.0387 0.9963 0.0136
Co ×1 at 0.5487 0.4872 0.0494
Co ×1 at 0.1610 0.2831 0.4721
Co ×1 at 0.8241 0.7388 0.4879
O ×1 at 0.2406 0.7966 0.0003
O ×1 at 0.7358 0.7447 0.0150
O ×1 at 0.2229 0.2902 0.9666
O ×1 at 0.7141 0.2647 0.0075
O ×1 at 0.1510 0.1524 0.2661
O ×1 at 0.8765 0.8520 0.7311
O ×1 at 0.5857 0.6015 0.2784
O ×1 at 0.3797 0.3154 0.6673
O ×1 at 0.0646 0.5676 0.4977
O ×1 at 0.8970 0.0908 0.5190
Volume 293.0 Å³ per formula unit, formation energy -2.037 eV/atom

Ba2MgCo2O6
Space group Cm (No. 8), 22 atoms in the conventional cell
Cell: a = 10.063 Å, b = 5.581 Å, c = 5.582 Å, β = 113.49 °
Ba ×2 at 0.3995 0.0000 0.9147
Ba ×2 at 0.1355 0.5000 0.5721
Mg ×2 at 0.2179 0.0000 0.2856
Co ×2 at 0.3071 0.5000 0.1823
Co ×2 at 0.0189 0.0000 0.7273
O ×4 at 0.1507 0.2557 0.0089
O ×2 at 0.1386 0.0000 0.5549
O ×2 at 0.3987 0.5000 0.9641
O ×4 at 0.3746 0.7405 0.4744
Volume 143.8 Å³ per formula unit, formation energy -2.129 eV/atom

BaMg14CoO16
Space group Pm (No. 6), 32 atoms in the conventional cell
Cell: a = 8.770 Å, b = 4.224 Å, c = 8.791 Å, β = 90.15 °
Ba ×1 at 0.4812 0.0000 0.4799
Mg ×1 at 0.5024 0.0000 0.9897
Mg ×1 at 0.9903 0.0000 0.5025
Mg ×1 at 0.2489 0.5000 0.9923
Mg ×1 at 0.7593 0.5000 0.9974
Mg ×1 at 0.2151 0.5000 0.5079
Mg ×1 at 0.7628 0.5000 0.5109
Mg ×1 at 0.9976 0.5000 0.7596
Mg ×1 at 0.5098 0.5000 0.7629
Mg ×1 at 0.9930 0.5000 0.2493
Mg ×1 at 0.5071 0.5000 0.2140
Mg ×1 at 0.2407 0.0000 0.7560
Mg ×1 at 0.7543 0.0000 0.7544
Mg ×1 at 0.2363 0.0000 0.2353
Mg ×1 at 0.7562 0.0000 0.2400
Co ×1 at 0.9989 0.0000 0.9988
O ×1 at 0.9988 0.0000 0.7566
O ×1 at 0.5000 0.0000 0.7714
O ×1 at 0.0001 0.0000 0.2466
O ×1 at 0.5087 0.0000 0.2079
O ×1 at 0.2420 0.5000 0.7495
O ×1 at 0.7642 0.5000 0.7643
O ×1 at 0.2609 0.5000 0.2609
O ×1 at 0.7489 0.5000 0.2420
O ×1 at 0.0064 0.5000 0.0067
O ×1 at 0.4970 0.5000 0.9914
O ×1 at 0.9918 0.5000 0.4970
O ×1 at 0.5445 0.5000 0.5458
O ×1 at 0.2464 0.0000 0.9998
O ×1 at 0.7562 0.0000 0.9988
O ×1 at 0.2089 0.0000 0.5100
O ×1 at 0.7717 0.0000 0.5006
Volume 325.7 Å³ per formula unit, formation energy -2.818 eV/atom